Relaxed crystal structures (calculated, machine-learned potential, ±1.2 kcal/mol per atom)

### Cr21Mo2C6
Space group Fm-3m (No. 225), 116 atoms in the conventional cell
Cell: a = 10.674 Å
Cr ×4; neighbours 12 Cr at 2.57 Å
Cr ×32; neighbours 3 C at 2.10 Å, 9 Cr at 2.47–2.66 Å, 1 Mo at 2.49 Å
Cr ×48; neighbours 2 C at 2.13 Å, 10 Cr at 2.42–2.66 Å, 2 Mo at 2.93 Å
Mo ×8; neighbours 16 Cr at 2.49–2.93 Å
C ×24; neighbours 8 Cr at 2.10–2.13 Å
Volume 304.0 Å³ per formula unit, formation energy -48 kcal/mol

### KNaMg2Si4O10F2
Space group C2/m (No. 12), 40 atoms in the conventional cell
Cell: a = 5.272 Å, b = 9.044 Å, c = 10.172 Å, β = 101.41 °
K ×2; neighbours 12 O at 3.04–3.19 Å
Na ×2; neighbours 2 F at 2.21 Å, 4 O at 2.24 Å
Mg ×4; neighbours 2 F at 1.98 Å, 4 O at 2.04–2.05 Å
Si ×8; neighbours 4 O at 1.58–1.64 Å
O ×8; neighbours 1 Si at 1.58 Å, 2 Mg at 2.04–2.05 Å, 1 Na at 2.24 Å
O ×4; neighbours 2 Si at 1.64 Å, 2 K at 3.06–3.19 Å
O ×8; neighbours 2 Si at 1.64 Å, 2 K at 3.04–3.08 Å
F ×4; neighbours 2 Mg at 1.98 Å, 1 Na at 2.21 Å
Volume 237.7 Å³ per formula unit, formation energy -1484 kcal/mol

### Ho11Ge10
Space group I4/mmm (No. 139), 84 atoms in the conventional cell
Cell: a = 10.746 Å, c = 16.203 Å
Ho ×16; neighbours 7 Ge at 2.86–3.05 Å, 8 Ho at 3.33–3.81 Å
Ho ×4; neighbours 9 Ge at 3.18–3.70 Å, 8 Ho at 3.59–3.64 Å
Ho ×8; neighbours 7 Ge at 2.77–3.37 Å, 10 Ho at 3.71–3.92 Å
Ho ×16; neighbours 7 Ge at 2.85–3.29 Å, 10 Ho at 3.46–4.26 Å
Ge ×16; neighbours 1 Ge at 2.54 Å, 8 Ho at 2.86–3.37 Å
Ge ×4; neighbours 8 Ho at 2.85–3.05 Å
Ge ×8; neighbours 2 Ge at 2.59 Å, 7 Ho at 2.99–3.18 Å
Ge ×4; neighbours 9 Ho at 2.99–3.70 Å
Ge ×8; neighbours 8 Ho at 2.77–3.29 Å
Volume 467.8 Å³ per formula unit, formation energy -461 kcal/mol

### Ca2MgP2O10
Space group P-1 (No. 2), 15 atoms in the conventional cell
Cell: a = 5.252 Å, b = 6.006 Å, c = 6.658 Å, α = 108.20 °, β = 91.62 °, γ = 114.13 °
Ca ×2; neighbours 9 O at 2.32–3.12 Å
Mg ×1; neighbours 6 O at 2.03–2.17 Å
P ×2; neighbours 4 O at 1.51–1.55 Å
O ×2; neighbours 1 P at 1.55 Å, 1 Ca at 2.37 Å
O ×2; neighbours 1 P at 1.51 Å, 2 Ca at 2.32–2.34 Å
O ×2; neighbours 1 P at 1.55 Å, 1 Mg at 2.08 Å, 2 Ca at 2.49–2.63 Å
O ×2; neighbours 1 P at 1.54 Å, 1 Mg at 2.03 Å, 2 Ca at 2.41–3.08 Å
O ×2; neighbours 1 Mg at 2.17 Å, 2 Ca at 2.46–3.12 Å
Volume 179.1 Å³ per formula unit, formation energy -825 kcal/mol

### Li2Cr3VO8
Space group R-3m (No. 166), 42 atoms in the conventional cell
Cell: a = 5.839 Å, c = 14.000 Å
Li ×6; neighbours 4 O at 1.88–1.97 Å
V ×3; neighbours 6 O at 1.89 Å
Cr ×9; neighbours 6 O at 1.95–1.99 Å
O ×6; neighbours 1 Li at 1.88 Å, 3 Cr at 1.95 Å
O ×18; neighbours 1 V at 1.89 Å, 1 Li at 1.97 Å, 2 Cr at 1.99 Å
Volume 137.8 Å³ per formula unit, formation energy -765 kcal/mol

### FeBi2TiO6
Space group P1 (No. 1), 10 atoms in the conventional cell
Cell: a = 5.382 Å, b = 5.713 Å, c = 6.155 Å, α = 96.96 °, β = 110.30 °, γ = 109.01 °
Ti ×1; neighbours 5 O at 1.77–2.37 Å
Fe ×1; neighbours 4 O at 1.98–2.03 Å
Bi ×1; neighbours 5 O at 2.16–2.70 Å
Bi ×1; neighbours 4 O at 2.23–2.63 Å
O ×1; neighbours 1 O at 1.48 Å, 2 Bi at 2.31–2.70 Å, 1 Ti at 2.37 Å
O ×1; neighbours 1 Ti at 1.83 Å, 1 Fe at 1.98 Å, 1 Bi at 2.45 Å
O ×1; neighbours 1 Ti at 1.77 Å, 2 Bi at 2.23–2.70 Å
O ×1; neighbours 1 O at 1.48 Å, 1 Fe at 2.00 Å, 1 Bi at 2.33 Å
O ×1; neighbours 1 Ti at 1.90 Å, 1 Fe at 2.03 Å, 2 Bi at 2.50–2.63 Å
O ×1; neighbours 1 Ti at 1.87 Å, 1 Fe at 2.03 Å, 1 Bi at 2.16 Å
Volume 161.9 Å³ per formula unit, formation energy -327 kcal/mol